Crystal structures (calculated, from a machine-learned potential, ±1.2 kcal/mol per atom)

### Mg4Al2H12CO18
Space group Pm (No. 6), 37 atoms in the conventional cell
Cell: a = 5.243 Å, b = 14.667 Å, c = 5.254 Å, β = 119.80 °
Mg ×2 at 0.6659 0.2394 0.3297
Mg ×2 at 0.3324 0.2438 0.6625
Al ×2 at 0.9989 0.2444 0.9961
H ×2 at 0.0222 0.1095 0.2902
H ×2 at 0.2753 0.1103 0.9868
H ×2 at 0.6780 0.1110 0.7104
H ×2 at 0.6903 0.3759 0.0078
H ×2 at 0.3166 0.3759 0.3048
H ×2 at 0.9906 0.3757 0.6775
C ×1 at 0.9995 0.5000 0.9958
O ×1 at 0.2473 0.5000 0.2290
O ×1 at 0.9857 0.5000 0.7481
O ×1 at 0.7656 0.5000 0.0108
O ×1 at 0.4406 0.0000 0.3598
O ×1 at 0.4750 0.0000 0.6294
O ×1 at 0.1551 0.0000 0.1432
O ×2 at 0.3116 0.3099 0.3063
O ×2 at 0.9964 0.3097 0.6824
O ×2 at 0.6883 0.3099 0.0004
O ×2 at 0.3054 0.1753 0.9924
O ×2 at 0.6918 0.1762 0.6909
O ×2 at 0.0019 0.1746 0.3043
Volume 350.6 Å³ per formula unit, formation energy −1550 kcal/mol

### BaMg6CuO8
Space group Pm (No. 6), 16 atoms in the conventional cell
Cell: a = 4.087 Å, b = 4.086 Å, c = 11.067 Å, β = 90.11 °
Ba ×1 at 0.5021 0.0000 0.0480
Mg ×1 at 0.9995 0.5000 0.5268
Mg ×1 at 0.4995 0.0000 0.5248
Mg ×1 at 0.0006 0.0000 0.7293
Mg ×1 at 0.9986 0.0000 0.3274
Mg ×1 at 0.5005 0.5000 0.7293
Mg ×1 at 0.4984 0.5000 0.3274
Cu ×1 at 0.0014 0.5000 0.9099
O ×1 at 0.0005 0.5000 0.7123
O ×1 at 0.9983 0.5000 0.3004
O ×1 at 0.5004 0.0000 0.7039
O ×1 at 0.4984 0.0000 0.3051
O ×1 at 0.0015 0.0000 0.9189
O ×1 at 0.9994 0.0000 0.5087
O ×1 at 0.5015 0.5000 0.9189
O ×1 at 0.4994 0.5000 0.5087
Volume 184.8 Å³ per formula unit, formation energy −984 kcal/mol

### SmPt4In
Space group F-43m (No. 216), 24 atoms in the conventional cell
Cell: a = 7.552 Å
Sm ×4 at 0.5000 0.5000 0.0000
In ×4 at 0.7500 0.2500 0.2500
Pt ×16 at 0.3754 0.3754 0.3754
Volume 107.7 Å³ per formula unit, formation energy −114 kcal/mol

### Li2TmTl
Space group Fm-3m (No. 225), 16 atoms in the conventional cell
Cell: a = 6.713 Å
Li ×8 at 0.2500 0.7500 0.2500
Tm ×4 at 0.0000 0.5000 0.0000
Tl ×4 at 0.0000 0.0000 0.0000
Volume 75.6 Å³ per formula unit, formation energy −27 kcal/mol

### Na2TlH7P3N3O8
Space group P-1 (No. 2), 48 atoms in the conventional cell
Cell: a = 7.927 Å, b = 7.933 Å, c = 8.557 Å, α = 83.56 °, β = 77.18 °, γ = 77.37 °
Na ×2 at 0.0082 0.0707 0.6692
Na ×2 at 0.8494 0.8499 0.0003
Tl ×2 at 0.2844 0.3710 0.5610
P ×2 at 0.2880 0.7558 0.8484
P ×2 at 0.8337 0.4447 0.8522
P ×2 at 0.5859 0.2101 0.8605
H ×2 at 0.2830 0.4660 0.8971
H ×2 at 0.5699 0.7552 0.8807
H ×2 at 0.5727 0.4923 0.7687
H ×2 at 0.3040 0.0131 0.3880
H ×2 at 0.3641 0.9352 0.5465
H ×2 at 0.1628 0.7476 0.5932
H ×2 at 0.9688 0.7260 0.6573
N ×2 at 0.2186 0.5798 0.9467
N ×2 at 0.4420 0.7922 0.9393
N ×2 at 0.6692 0.3881 0.7858
O ×2 at 0.1352 0.9050 0.8716
O ×2 at 0.0005 0.3176 0.7960
O ×2 at 0.3761 0.7077 0.6802
O ×2 at 0.7224 0.0556 0.8024
O ×2 at 0.4052 0.2390 0.8228
O ×2 at 0.8227 0.6347 0.8084
O ×2 at 0.3014 0.0394 0.4975
O ×2 at 0.0450 0.7825 0.5708
Volume 255.5 Å³ per formula unit, formation energy −806 kcal/mol

### LiVOF3
Space group P2_12_12_1 (No. 19), 24 atoms in the conventional cell
Cell: a = 5.189 Å, b = 5.389 Å, c = 9.062 Å
Li ×4 at 0.4228 0.3517 0.3892
V ×4 at 0.6075 0.3784 0.8631
O ×4 at 0.0349 0.4391 0.2439
F ×4 at 0.2973 0.3489 0.9878
F ×4 at 0.7517 0.3685 0.4825
F ×4 at 0.9310 0.3758 0.7710
Volume 63.3 Å³ per formula unit, formation energy −410 kcal/mol

### Pu2O3
Space group P-3m1 (No. 164), 5 atoms in the conventional cell
Cell: a = 3.810 Å, c = 5.875 Å
Pu ×2 at 0.3333 0.6667 0.2421
O ×1 at 0.0000 0.0000 0.0000
O ×2 at 0.3333 0.6667 0.6458
Volume 73.9 Å³ per formula unit, formation energy −398 kcal/mol

### LiTiP2O7
Space group P2_1/c (No. 14), 44 atoms in the conventional cell
Cell: a = 6.944 Å, b = 8.240 Å, c = 9.773 Å, β = 111.09 °
Li ×4 at 0.1722 0.8593 0.7466
Ti ×4 at 0.2228 0.4984 0.7483
P ×4 at 0.3835 0.7856 0.5546
P ×4 at 0.2083 0.1773 0.9396
O ×4 at 0.4754 0.9369 0.6399
O ×4 at 0.2568 0.6935 0.6257
O ×4 at 0.4386 0.1616 0.9432
O ×4 at 0.2140 0.3412 0.5944
O ×4 at 0.2584 0.6814 0.8941
O ×4 at 0.1282 0.3415 0.8732
O ×4 at 0.9062 0.5396 0.6595
Volume 130.4 Å³ per formula unit, formation energy −699 kcal/mol

Crystal structure (±0.03 eV per atom)

### NaScSnSiS2O12
Space group Cc (No. 9), 216 atoms in the conventional cell
Cell: a = 14.936 Å, b = 8.551 Å, c = 23.081 Å, β = 90.64 °
Na ×4 at 0.0553 0.9187 0.5065
Na ×4 at 0.1733 0.3529 0.8256
Na ×4 at 0.4025 0.0815 0.1590
Sc ×4 at 0.4978 0.5083 0.6434
Sc ×4 at 0.1556 0.4817 0.9781
Sc ×4 at 0.3337 0.0050 0.3135
Si ×4 at 0.0041 0.7088 0.2512
Si ×4 at 0.0135 0.6479 0.5811
Si ×4 at 0.1860 0.1290 0.9164
Sn ×4 at 0.0039 0.9993 0.3496
Sn ×4 at 0.1570 0.5012 0.6861
Sn ×4 at 0.3290 0.9985 0.0179
S ×4 at 0.3563 0.6310 0.2491
S ×4 at 0.1420 0.1477 0.2478
S ×4 at 0.1698 0.2187 0.5854
S ×4 at 0.3037 0.6544 0.5840
S ×4 at 0.3354 0.7060 0.9169
S ×4 at 0.4683 0.1483 0.9156
O ×4 at 0.0354 0.8133 0.3069
O ×4 at 0.3920 0.5280 0.2958
O ×4 at 0.0774 0.1538 0.2965
O ×4 at 0.4968 0.6985 0.6911
O ×4 at 0.0973 0.9001 0.6946
O ×4 at 0.4018 0.3947 0.6950
O ×4 at 0.1799 0.2913 0.6436
O ×4 at 0.0565 0.5702 0.6397
O ×4 at 0.2579 0.6014 0.6373
O ×4 at 0.1435 0.6679 0.0422
O ×4 at 0.2676 0.4176 0.0323
O ×4 at 0.0754 0.3607 0.0253
O ×4 at 0.3636 0.8142 0.9643
O ×4 at 0.2211 0.0592 0.9787
O ×4 at 0.4103 0.1454 0.9674
O ×4 at 0.3135 0.2100 0.3639
O ×4 at 0.4420 0.9709 0.3738
O ×4 at 0.2524 0.8861 0.3636
O ×4 at 0.4144 0.3956 0.4086
O ×4 at 0.4540 0.6955 0.3897
O ×4 at 0.0940 0.9756 0.4099
O ×4 at 0.1032 0.0931 0.5879
O ×4 at 0.4890 0.3282 0.5899
O ×4 at 0.3987 0.6202 0.5900
O ×4 at 0.0870 0.4159 0.7485
O ×4 at 0.1780 0.6921 0.7408
O ×4 at 0.2608 0.4134 0.7428
O ×4 at 0.2591 0.6143 0.9348
O ×4 at 0.1623 0.3123 0.9218
O ×4 at 0.0615 0.6281 0.9324
O ×4 at 0.2586 0.8478 0.0729
O ×4 at 0.2926 0.1728 0.0823
O ×4 at 0.4249 0.9633 0.0723
O ×4 at 0.4115 0.1170 0.2591
O ×4 at 0.3629 0.7937 0.2663
O ×4 at 0.2163 0.0438 0.2610
Volume 245.6 Å³ per formula unit, formation energy -41.15 eV per formula unit